Relaxed crystal structures (calculated, ±5 kJ/mol per atom)

### La5CuPb3
Space group P6_3/mcm (No. 193), 18 atoms in the conventional cell
Cell: a = 9.651 Å, c = 6.856 Å
La ×6 at 0.7369 0.0000 0.2500
La ×4 at 0.3333 0.6667 0.5000
Cu ×2 at 0.0000 0.0000 0.5000
Pb ×6 at 0.3821 0.0000 0.2500
Volume 276.5 Å³ per formula unit, formation energy -580 kJ/mol

---

### MoW2Te4S2
Space group P3m1 (No. 156), 9 atoms in the conventional cell
Cell: a = 3.385 Å, c = 29.936 Å
Te ×1 at 0.0000 0.0000 0.4019
Te ×1 at 0.3333 0.6667 0.5160
Te ×1 at 0.3333 0.6667 0.6401
Te ×1 at 0.0000 0.0000 0.2777
Mo ×1 at 0.0000 0.0000 0.1230
W ×1 at 0.0000 0.0000 0.5781
W ×1 at 0.3333 0.6667 0.3398
S ×1 at 0.3333 0.6667 0.0732
S ×1 at 0.3333 0.6667 0.1730
Volume 297.0 Å³ per formula unit, formation energy -268 kJ/mol

---

### Li9Co5Mn2O16
Space group C2/m (No. 12), 64 atoms in the conventional cell
Cell: a = 18.942 Å, b = 5.621 Å, c = 4.856 Å, β = 100.08 °
Li ×8 at 0.6251 0.2534 0.2388
Li ×4 at 0.8756 0.0000 0.2402
Li ×4 at 0.6261 0.0000 0.7547
Li ×2 at 0.5000 0.5000 0.0000
Mn ×4 at 0.0000 0.7542 0.5000
Co ×4 at 0.7502 0.0000 0.5000
Co ×2 at 0.5000 0.0000 0.0000
Co ×4 at 0.7500 0.7500 0.0000
O ×4 at 0.5574 0.5000 0.3943
O ×8 at 0.8044 0.2506 0.3710
O ×8 at 0.5567 0.2380 0.8585
O ×4 at 0.8049 0.0000 0.8713
O ×4 at 0.5554 0.0000 0.3688
O ×4 at 0.8043 0.5000 0.8696
Volume 254.5 Å³ per formula unit, formation energy -5928 kJ/mol

---

### Ag6W3Te4O20
Space group C2/c (No. 15), 132 atoms in the conventional cell
Cell: a = 29.632 Å, b = 6.682 Å, c = 9.502 Å, β = 91.61 °
Ag ×8 at 0.0308 0.6057 0.4042
Ag ×8 at 0.3930 0.8534 0.2949
Ag ×8 at 0.3136 0.1740 0.5104
Te ×8 at 0.4200 0.6406 0.9619
Te ×8 at 0.2705 0.6336 0.3538
W ×4 at 0.5000 0.5655 0.2500
W ×8 at 0.3350 0.6872 0.6536
O ×8 at 0.2715 0.5873 0.5515
O ×8 at 0.4706 0.6938 0.8512
O ×8 at 0.2090 0.5576 0.3347
O ×8 at 0.4531 0.5044 0.1108
O ×8 at 0.4156 0.8861 0.0484
O ×8 at 0.2921 0.3688 0.3232
O ×8 at 0.3523 0.4322 0.6604
O ×8 at 0.4672 0.7290 0.3493
O ×8 at 0.3492 0.7565 0.4797
O ×8 at 0.3758 0.8084 0.7650
Volume 470.1 Å³ per formula unit, formation energy -4150 kJ/mol